Formation energy in eV/atom of A2CuXCl6, Fm-3m (computed, ±0.03 eV/atom)

| A \ X | La | Ce | Sm | Tb | Er | Lu |
| --- | --- | --- | --- | --- | --- | --- |
| K |  |  | -2.056 | -2.069 | -2.090 | -2.077 |
| Rb | -2.102 | -2.105 |  |  | -2.137 | -2.123 |
| Cs | -2.168 | -2.169 | -2.166 | -2.175 | -2.192 |  |

Lattice parameter a in Å of A2CuXCl6, Fm-3m (±0.7%)

| A \ X | Sc | Y | La |
| --- | --- | --- | --- |
| K | 9.93 | 10.21 |  |
| Rb | 9.99 |  | 10.52 |
| Cs | 10.12 | 10.35 | 10.59 |

| A \ X | Pr | Eu | Tm |
| --- | --- | --- | --- |
| K | 10.39 | 10.28 |  |
| Rb | 10.42 | 10.32 | 10.20 |
| Cs | 10.50 |  | 10.30 |

Formation energy in eV/atom of A2HgXCl6, Fm-3m (±0.03 eV/atom)

| A \ X | As | Sb | Bi |
| --- | --- | --- | --- |
| K | -1.219 |  | -1.298 |
| Rb |  | -1.336 | -1.357 |
| Cs | -1.340 | -1.411 | -1.433 |